Crystal structures (computed, ±0.05 eV per atom)

### Li5Co2MnO8
Space group P2/m (No. 10), 16 atoms in the conventional cell
Cell: a = 4.882 Å, b = 2.828 Å, c = 9.637 Å, β = 100.99 °
Li ×2; neighbours 6 O at 1.88–2.31 Å
Li ×2; neighbours 6 O at 1.89–2.38 Å
Li ×1; neighbours 6 O at 1.98–2.04 Å
Mn ×1; neighbours 6 O at 1.90 Å
Co ×1; neighbours 6 O at 1.84–1.92 Å
Co ×1; neighbours 6 O at 1.92 Å
O ×2; neighbours 1 Mn at 1.90 Å, 2 Co at 1.92 Å, 3 Li at 2.22–2.36 Å
O ×2; neighbours 1 Co at 1.84 Å, 5 Li at 1.88–2.04 Å
O ×2; neighbours 4 Li at 1.90–1.98 Å, 2 Co at 1.92 Å
O ×2; neighbours 2 Mn at 1.91 Å, 1 Co at 1.92 Å, 3 Li at 2.31–2.38 Å
Volume 130.6 Å³ per formula unit, formation energy -29.12 eV per formula unit

### La6CuSb15
Space group Imm2 (No. 44), 44 atoms in the conventional cell
Cell: a = 4.264 Å, b = 19.445 Å, c = 15.341 Å
La ×4; neighbours 10 Sb at 3.24–3.74 Å, 4 La at 4.26–4.29 Å
La ×4; neighbours 1 Cu at 3.19 Å, 9 Sb at 3.28–3.43 Å, 5 La at 4.24–5.13 Å
La ×4; neighbours 9 Sb at 3.26–3.40 Å, 4 La at 4.24–4.27 Å
Cu ×2; neighbours 6 Sb at 2.60–3.14 Å, 2 La at 3.19 Å
Sb ×2; neighbours 5 Sb at 2.92–3.12 Å, 2 Cu at 3.14 Å, 2 La at 3.68 Å
Sb ×2; neighbours 5 Sb at 2.92–3.05 Å, 2 La at 3.74 Å
Sb ×4; neighbours 1 Cu at 2.60 Å, 4 Sb at 3.00–3.12 Å, 3 La at 3.32–3.40 Å
Sb ×4; neighbours 4 Sb at 3.02–3.05 Å, 3 La at 3.32–3.38 Å
Sb ×4; neighbours 4 Sb at 3.02–3.04 Å, 4 La at 3.30–3.43 Å
Sb ×4; neighbours 4 Sb at 3.00–3.04 Å, 4 La at 3.36–3.40 Å
Sb ×2; neighbours 2 Cu at 2.67 Å, 2 Sb at 3.28 Å, 4 La at 3.35 Å
Sb ×2; neighbours 2 Sb at 3.02 Å, 4 La at 3.38 Å
Sb ×4; neighbours 6 La at 3.24–3.28 Å
Sb ×2; neighbours 4 Sb at 3.02–3.28 Å, 4 La at 3.31–3.39 Å
Volume 636.1 Å³ per formula unit, formation energy -18.70 eV per formula unit

### Ca2Mn7H12Si10O35
Space group P-1 (No. 2), 132 atoms in the conventional cell
Cell: a = 8.833 Å, b = 8.900 Å, c = 18.520 Å, α = 86.60 °, β = 83.47 °, γ = 84.63 °
Ca: neighbours 7 O at 2.30–2.76 Å
Mn: neighbours 5 to 6 O at 2.05–2.34 Å
Si: neighbours 4 O at 1.58–1.66 Å
H: neighbours 1 O at 0.96–0.98 Å
O: neighbours 0 to 2 H at 0.96–0.98 Å, 0 to 3 Mn at 2.05–2.34 Å, 0 to 1 Ca at 2.30–2.76 Å, 0 to 2 Si at 1.58–1.66 Å
Volume 719.2 Å³ per formula unit, formation energy -161.64 eV per formula unit

### Fe11Ti9O30
Space group P1 (No. 1), 50 atoms in the conventional cell
Cell: a = 7.486 Å, b = 8.771 Å, c = 9.015 Å, α = 80.76 °, β = 71.70 °, γ = 66.84 °
Ti ×1; neighbours 6 O at 1.86–2.09 Å
Ti ×1; neighbours 6 O at 1.86–2.10 Å
Ti ×1; neighbours 6 O at 1.85–2.16 Å
Ti ×1; neighbours 6 O at 1.85–2.10 Å
Ti ×1; neighbours 6 O at 1.86–2.15 Å
Ti ×1; neighbours 6 O at 1.86–2.11 Å
Ti ×1; neighbours 6 O at 1.85–2.11 Å
Ti ×1; neighbours 6 O at 1.85–2.08 Å
Ti ×1; neighbours 6 O at 1.85–2.10 Å
Fe ×1; neighbours 6 O at 2.03–2.18 Å
Fe ×1; neighbours 6 O at 2.04–2.24 Å
Fe ×1; neighbours 6 O at 2.00–2.20 Å
Fe ×1; neighbours 6 O at 2.06–2.18 Å
Fe ×1; neighbours 6 O at 1.94–2.13 Å
Fe ×1; neighbours 6 O at 2.03–2.20 Å
Fe ×1; neighbours 6 O at 2.00–2.19 Å
Fe ×1; neighbours 6 O at 2.03–2.21 Å
Fe ×1; neighbours 6 O at 2.03–2.20 Å
Fe ×1; neighbours 6 O at 1.94–2.18 Å
Fe ×1; neighbours 6 O at 2.05–2.20 Å
O ×1; neighbours 2 Ti at 1.87–2.06 Å, 2 Fe at 2.07–2.18 Å
O ×1; neighbours 2 Ti at 1.85–2.08 Å, 2 Fe at 2.09–2.19 Å
O ×1; neighbours 2 Ti at 1.88–2.07 Å, 2 Fe at 2.09–2.16 Å
O ×1; neighbours 2 Ti at 1.85–2.07 Å, 2 Fe at 2.08–2.18 Å
O ×1; neighbours 2 Ti at 1.86–2.07 Å, 2 Fe at 2.07–2.17 Å
O ×1; neighbours 2 Ti at 1.85–2.08 Å, 2 Fe at 2.07–2.17 Å
O ×1; neighbours 2 Ti at 1.86–2.06 Å, 2 Fe at 2.09–2.20 Å
O ×1; neighbours 2 Ti at 1.86–2.09 Å, 2 Fe at 2.08–2.18 Å
O ×1; neighbours 2 Ti at 1.86–2.05 Å, 2 Fe at 2.07–2.17 Å
O ×1; neighbours 1 Ti at 1.85 Å, 3 Fe at 2.03–2.15 Å
O ×1; neighbours 2 Ti at 1.86–2.07 Å, 2 Fe at 2.08–2.18 Å
O ×1; neighbours 3 Fe at 1.94–2.08 Å, 1 Ti at 2.06 Å
O ×1; neighbours 2 Ti at 1.86–2.10 Å, 2 Fe at 2.09–2.16 Å
O ×1; neighbours 2 Ti at 1.86–2.10 Å, 2 Fe at 2.07–2.18 Å
O ×1; neighbours 3 Fe at 1.94–2.12 Å, 1 Ti at 2.03 Å
O ×1; neighbours 1 Ti at 1.86 Å, 3 Fe at 2.03–2.16 Å
O ×1; neighbours 2 Ti at 1.89–2.09 Å, 2 Fe at 2.10–2.13 Å
O ×1; neighbours 1 Ti at 1.85 Å, 3 Fe at 2.03–2.18 Å
O ×1; neighbours 2 Ti at 1.89–2.07 Å, 2 Fe at 2.03–2.20 Å
O ×1; neighbours 2 Ti at 1.90–2.08 Å, 2 Fe at 2.09–2.10 Å
O ×1; neighbours 2 Ti at 1.91–2.15 Å, 2 Fe at 1.97–2.21 Å
O ×1; neighbours 2 Ti at 1.86–2.07 Å, 2 Fe at 2.07–2.18 Å
O ×1; neighbours 3 Fe at 1.94–2.16 Å, 1 Ti at 2.11 Å
O ×1; neighbours 2 Ti at 1.86–2.06 Å, 2 Fe at 2.08–2.17 Å
O ×1; neighbours 2 Ti at 1.86–2.10 Å, 2 Fe at 2.06–2.20 Å
O ×1; neighbours 2 Ti at 1.90–2.11 Å, 2 Fe at 2.04–2.18 Å
O ×1; neighbours 2 Ti at 1.88–2.08 Å, 2 Fe at 2.07–2.14 Å
O ×1; neighbours 2 Ti at 1.86–2.10 Å, 2 Fe at 2.09–2.16 Å
O ×1; neighbours 2 Ti at 1.87–2.10 Å, 2 Fe at 2.05–2.20 Å
O ×1; neighbours 2 Ti at 1.91–2.16 Å, 2 Fe at 1.97–2.24 Å
Volume 516.2 Å³ per formula unit, formation energy -124.09 eV per formula unit

* * *

Crystal structure (±3 kJ/mol per atom)

### K2AgNdI6
Space group Fm-3m (No. 225), 40 atoms in the conventional cell
Cell: a = 11.995 Å
K ×8 at 0.2500 0.2500 0.2500; neighbours 12 I at 4.24 Å
Nd ×4 at 0.5000 0.0000 0.5000; neighbours 6 I at 3.04 Å
Ag ×4 at 0.5000 0.0000 0.0000; neighbours 6 I at 2.95 Å
I ×24 at 0.2463 0.0000 0.5000; neighbours 1 Ag at 2.95 Å, 1 Nd at 3.04 Å, 4 K at 4.24 Å
Volume 431.5 Å³ per formula unit, formation energy -1261 kJ/mol